## Reactions of Rb2O with oxides of the pnictogens (calculated, from a machine-learned potential, ±0.08 eV)

element  reaction                 reaction energy per formula unit formed (eV)
P        P2O5 + Rb2O = 2 RbPO3    -3.27
As       As2O5 + Rb2O = 2 RbAsO3  -1.64
Sb       Sb2O5 + Rb2O = 2 RbSbO3  -1.41

---

## Relaxed crystal structures (±0.7 kcal/mol per atom)

Li3Cu3P2O8
Space group P1 (No. 1), 32 atoms in the conventional cell
Cell: a = 5.416 Å, b = 6.147 Å, c = 9.994 Å, α = 89.28 °, β = 88.78 °, γ = 88.60 °
Li ×1 at 0.1550 0.0037 0.2494; neighbours 4 O at 1.92–2.07 Å
Li ×1 at 0.1541 0.9964 0.7492; neighbours 4 O at 1.94–2.08 Å
Li ×1 at 0.3417 0.2417 0.5020; neighbours 4 O at 1.92–2.00 Å
Li ×1 at 0.3134 0.2536 0.9981; neighbours 4 O at 1.95–1.99 Å
Li ×1 at 0.6707 0.2458 0.7509; neighbours 4 O at 1.94–1.99 Å
Li ×1 at 0.8586 0.4978 0.5137; neighbours 4 O at 1.95–2.06 Å
Cu ×1 at 0.6723 0.2787 0.2483; neighbours 4 O at 2.03–2.16 Å
Cu ×1 at 0.7663 0.5132 0.0183; neighbours 4 O at 1.93–2.40 Å
Cu ×1 at 0.6608 0.7363 0.2685; neighbours 4 O at 1.99–2.18 Å
Cu ×1 at 0.6475 0.7311 0.7674; neighbours 4 O at 2.01–2.19 Å
Cu ×1 at 0.3675 0.7576 0.5019; neighbours 4 O at 2.02–2.14 Å
Cu ×1 at 0.3402 0.7363 0.9958; neighbours 4 O at 2.06–2.24 Å
P ×1 at 0.8309 0.0124 0.9953; neighbours 4 O at 1.53–1.55 Å
P ×1 at 0.8434 0.0061 0.5034; neighbours 4 O at 1.54 Å
P ×1 at 0.1706 0.4855 0.7437; neighbours 4 O at 1.53–1.56 Å
P ×1 at 0.1740 0.4972 0.2542; neighbours 4 O at 1.54 Å
O ×1 at 0.8479 0.0063 0.3491; neighbours 1 P at 1.54 Å, 1 Li at 1.92 Å, 2 Cu at 2.14 Å
O ×1 at 0.1093 0.0119 0.5552; neighbours 1 P at 1.54 Å, 2 Li at 1.96–1.98 Å, 1 Cu at 2.14 Å
O ×1 at 0.8355 0.0008 0.8423; neighbours 1 P at 1.53 Å, 2 Li at 1.94 Å, 1 Cu at 2.12 Å
O ×1 at 0.0920 0.0195 0.0507; neighbours 1 P at 1.53 Å, 2 Li at 1.96–2.02 Å, 1 Cu at 2.24 Å
O ×1 at 0.6936 0.2051 0.5553; neighbours 1 P at 1.54 Å, 3 Li at 1.97–2.06 Å
O ×1 at 0.6708 0.2126 0.0383; neighbours 1 P at 1.55 Å, 2 Cu at 1.94–2.14 Å, 1 Li at 1.99 Å
O ×1 at 0.3147 0.2870 0.8003; neighbours 1 P at 1.54 Å, 3 Li at 1.98–2.08 Å
O ×1 at 0.3112 0.2913 0.3066; neighbours 1 P at 1.54 Å, 2 Li at 1.98–2.07 Å, 1 Cu at 2.03 Å
O ×1 at 0.1617 0.4902 0.1009; neighbours 1 P at 1.54 Å, 1 Li at 1.95 Å, 2 Cu at 2.08–2.31 Å
O ×1 at 0.9149 0.4989 0.3205; neighbours 1 P at 1.54 Å, 1 Li at 1.95 Å, 2 Cu at 2.05 Å
O ×1 at 0.1891 0.4873 0.5901; neighbours 1 P at 1.54 Å, 2 Li at 1.92–1.96 Å, 1 Cu at 2.12 Å
O ×1 at 0.8985 0.4755 0.7891; neighbours 1 P at 1.53 Å, 1 Li at 1.94 Å, 2 Cu at 2.07–2.40 Å
O ×1 at 0.2966 0.7107 0.2944; neighbours 1 P at 1.55 Å, 1 Li at 1.99 Å, 2 Cu at 1.99–2.14 Å
O ×1 at 0.2803 0.7007 0.7940; neighbours 1 P at 1.56 Å, 1 Li at 1.98 Å, 2 Cu at 2.01–2.06 Å
O ×1 at 0.7225 0.7936 0.5543; neighbours 1 P at 1.55 Å, 1 Li at 1.99 Å, 2 Cu at 2.02–2.19 Å
O ×1 at 0.6944 0.8153 0.0561; neighbours 1 P at 1.55 Å, 3 Cu at 1.93–2.18 Å
Volume 166.3 Å³ per formula unit, formation energy -755 kcal/mol

Sr11Os4O24
Space group I4_1/a (No. 88), 156 atoms in the conventional cell, origin choice 2
Cell: a = 11.633 Å, c = 15.930 Å
Sr ×16 at 0.9760 0.4638 0.7194; neighbours 8 O at 2.35–2.87 Å
Sr ×16 at 0.7624 0.5452 0.8873; neighbours 9 O at 2.48–2.91 Å
Sr ×8 at 0.0000 0.7500 0.6380; neighbours 10 O at 2.57–3.20 Å
Sr ×4 at 0.0000 0.2500 0.1250; neighbours 12 O at 2.63–3.10 Å
Os ×8 at 0.5000 0.5000 0.0000; neighbours 6 O at 1.85–1.90 Å
Os ×8 at 0.2500 0.7500 0.7500; neighbours 6 O at 1.88–2.00 Å
O ×16 at 0.6714 0.1743 0.8343; neighbours 1 Os at 1.85 Å, 3 Sr at 2.49–2.65 Å
O ×16 at 0.3953 0.0636 0.0789; neighbours 1 Os at 1.90 Å, 4 Sr at 2.48–2.87 Å
O ×16 at 0.6219 0.3818 0.5184; neighbours 1 Os at 2.00 Å, 5 Sr at 2.57–3.10 Å
O ×16 at 0.2255 0.2369 0.1320; neighbours 1 Os at 1.91 Å, 5 Sr at 2.56–3.20 Å
O ×16 at 0.3627 0.1348 0.2471; neighbours 1 Os at 1.88 Å, 5 Sr at 2.43–2.92 Å
O ×16 at 0.1233 0.3473 0.7743; neighbours 1 Os at 1.90 Å, 3 Sr at 2.35–2.57 Å
Volume 538.9 Å³ per formula unit, formation energy -2127 kcal/mol

---

## Reactions of Sc2O3 with oxides of the alkali metals (±6 kJ/mol)

{"element": "Li", "reaction": "Li2O + Sc2O3 -> 2 LiScO2", "energy per formula unit of product (kJ/mol)": "-36"}
{"element": "Na", "reaction": "Na2O + Sc2O3 -> 2 NaScO2", "energy per formula unit of product (kJ/mol)": "-76"}
{"element": "K", "reaction": "K2O + Sc2O3 -> 2 KScO2", "energy per formula unit of product (kJ/mol)": "-72"}
{"element": "Rb", "reaction": "Rb2O + Sc2O3 -> 2 RbScO2", "energy per formula unit of product (kJ/mol)": "-54"}
{"element": "Cs", "reaction": "Cs2O + Sc2O3 -> 2 CsScO2", "energy per formula unit of product (kJ/mol)": "4"}

---

## Reactions of TeO2 with oxides of the 3d metals (±6 kcal/mol)

| element | reaction | energy per formula unit of product (kcal/mol) |
| --- | --- | --- |
| Mn | MnO + 2 TeO2 -> MnTe2O5 | −15 |
| Co | CoO + 2 TeO2 -> CoTe2O5 | −10 |
| Ni | NiO + 2 TeO2 -> NiTe2O5 | −7 |
| Cu | CuO + 2 TeO2 -> CuTe2O5 | −5 |
| Zn | ZnO + 2 TeO2 -> ZnTe2O5 | −5 |

---

## Reactions of Sm2O3 with oxides of group 14 (±4 kcal/mol)

element	reaction	reaction energy per formula unit formed (kcal/mol)	change in volume (%)
Si	2 SiO2 + Sm2O3 -> Sm2Si2O7	-30	-12.7
Ge	2 GeO2 + Sm2O3 -> Sm2Ge2O7	-27	7.9
Sn	2 SnO2 + Sm2O3 -> Sm2Sn2O7	-29	-5.2
Pb	2 PbO2 + Sm2O3 -> Pb2Sm2O7	1	-1.7

---

## Relaxed crystal structures (±0.03 eV/atom)

### Na4WN2O2
Space group P-1 (No. 2), 18 atoms in the conventional cell
Cell: a = 5.837 Å, b = 5.865 Å, c = 8.851 Å, α = 83.21 °, β = 71.66 °, γ = 69.41 °
Na ×2 at 0.2410 0.7631 0.9840; neighbours 4 O at 2.29–2.39 Å
Na ×2 at 0.0555 0.7581 0.4032; neighbours 4 N at 2.44–2.63 Å, 1 O at 2.46 Å
Na ×2 at 0.4790 0.7409 0.5548; neighbours 4 N at 2.42–2.50 Å, 1 O at 2.79 Å
Na ×2 at 0.6120 0.7213 0.1847; neighbours 2 O at 2.31–2.36 Å, 2 N at 2.39 Å
W ×2 at 0.8410 0.7191 0.7643; neighbours 2 N at 1.81 Å, 2 O at 1.87 Å
N ×2 at 0.2970 0.0372 0.3604; neighbours 1 W at 1.81 Å, 5 Na at 2.39–2.50 Å
N ×2 at 0.1578 0.5426 0.6462; neighbours 1 W at 1.81 Å, 5 Na at 2.39–2.63 Å
O ×2 at 0.6413 0.5146 0.8164; neighbours 1 W at 1.88 Å, 5 Na at 2.35–2.79 Å
O ×2 at 0.1509 0.1578 0.0525; neighbours 1 W at 1.87 Å, 3 Na at 2.29–2.31 Å
Volume 134.6 Å³ per formula unit, formation energy -1.233 eV/atom

### CaTa2O6
Space group Pnma (No. 62), 36 atoms in the conventional cell
Cell: a = 11.050 Å, b = 7.477 Å, c = 5.349 Å
Ca ×4 at 0.4581 0.7500 0.9590; neighbours 8 O at 2.40–2.52 Å
Ta ×8 at 0.8587 0.4939 0.0367; neighbours 6 O at 1.90–2.13 Å
O ×4 at 0.8779 0.2500 0.1648; neighbours 2 Ta at 1.96 Å, 1 Ca at 2.40 Å
O ×4 at 0.8550 0.7500 0.9480; neighbours 2 Ta at 1.97 Å, 1 Ca at 2.46 Å
O ×8 at 0.2117 0.4385 0.6287; neighbours 2 Ta at 1.90–2.02 Å, 1 Ca at 2.52 Å
O ×8 at 0.5243 0.9592 0.2708; neighbours 2 Ta at 1.94–2.13 Å, 2 Ca at 2.40–2.51 Å
Volume 110.5 Å³ per formula unit, formation energy -3.292 eV/atom

---

## Reactions of ReO2 with oxides of the lanthanides (±0.13 eV)

| element | reaction | energy per formula unit of product (eV) | change in volume (%) |
| --- | --- | --- | --- |
| La | La2O3 + ReO2 = La2ReO5 | −1.08 | 6.2 |
| Sm | Sm2O3 + ReO2 = Sm2ReO5 | −0.71 | −5.3 |
| Eu | Eu2O3 + ReO2 = Eu2ReO5 | −0.45 | −4.9 |
| Gd | Gd2O3 + ReO2 = Gd2ReO5 | −0.59 | −5.2 |

---

## Relaxed crystal structures (±3 kJ/mol per atom)

### MnFeNb4O12
Space group P2_12_12 (No. 18), 36 atoms in the conventional cell
Cell: a = 5.050 Å, b = 14.296 Å, c = 5.736 Å
Mn ×2 at 0.5000 0.5000 0.4223
Nb ×4 at 0.0021 0.1618 0.0697
Nb ×4 at 0.4961 0.8384 0.4317
Fe ×2 at 0.0000 0.5000 0.0777
O ×4 at 0.1574 0.0814 0.8714
O ×4 at 0.3508 0.9182 0.6379
O ×4 at 0.1660 0.7446 0.8739
O ×4 at 0.3347 0.2566 0.6257
O ×4 at 0.1826 0.4034 0.8511
O ×4 at 0.3157 0.5983 0.6464
Volume 207.0 Å³ per formula unit, formation energy -4638 kJ/mol

### NaY2Ta2P5SO24
Space group P1 (No. 1), 105 atoms in the conventional cell
Cell: a = 8.716 Å, b = 8.737 Å, c = 23.470 Å, α = 89.73 °, β = 89.77 °, γ = 60.08 °
Na: neighbours 6 O at 2.29–2.83 Å
Y: neighbours 6 O at 2.14–2.29 Å
Ta: neighbours 6 O at 1.87–2.14 Å
P: neighbours 4 O at 1.48–1.60 Å
S: neighbours 4 O at 1.44–1.50 Å
O: neighbours 0 to 1 P at 1.48–1.60 Å, 0 to 1 Ta at 1.87–2.14 Å, 0 to 1 S at 1.44–1.50 Å, 0 to 1 Na at 2.29–2.83 Å, 0 to 1 Y at 2.14–2.29 Å
Volume 516.3 Å³ per formula unit, formation energy -9495 kJ/mol

### CaLa4Si3O13
Space group P6_3 (No. 173), 42 atoms in the conventional cell
Cell: a = 9.604 Å, c = 7.116 Å
Ca ×2 at 0.3333 0.6667 0.9925
La ×2 at 0.6667 0.3333 0.9930
La ×6 at 0.2454 0.2308 0.2460
Si ×6 at 0.3728 0.9698 0.2476
O ×6 at 0.2449 0.9287 0.0764
O ×6 at 0.7384 0.1040 0.9354
O ×6 at 0.4690 0.8719 0.2272
O ×2 at 0.0000 0.0000 0.2930
O ×6 at 0.4892 0.1627 0.2579
Volume 284.2 Å³ per formula unit, formation energy -7440 kJ/mol
Same arrangement of atoms: SrLa4Si3O13, CaCe4Si3O13

---

## Reactions of MoO3 with oxides of group 3 (±7 kcal/mol)

- Sc: reaction Sc2O3 + 3 MoO3 ⟶ Sc2Mo3O12, energy per formula unit of product −14 kcal/mol, change in volume 45.6 %
- Y: reaction Y2O3 + 3 MoO3 ⟶ Y2Mo3O12, energy per formula unit of product −37 kcal/mol, change in volume 24.5 %
- La: reaction La2O3 + 3 MoO3 ⟶ La2Mo3O12, energy per formula unit of product −71 kcal/mol, change in volume 10.8 %

---

## Reactions of MnO with oxides of the pnictogens (±18 kJ/mol)

- P: reaction P2O5 + 2 MnO → Mn2P2O7, reaction energy per formula unit formed -368 kJ/mol
- As: reaction As2O5 + 2 MnO → Mn2As2O7, reaction energy per formula unit formed -235 kJ/mol
- Sb: reaction Sb2O5 + 2 MnO → Mn2Sb2O7, reaction energy per formula unit formed -152 kJ/mol